## Crystal structures (calculated, ±1.2 kcal/mol per atom)

### As2Te3S3F12
Space group P2_1/c (No. 14), 80 atoms in the conventional cell
Cell: a = 8.340 Å, b = 11.790 Å, c = 16.495 Å, β = 116.58 °
Te ×4 at 0.3334 0.8430 0.5220
Te ×4 at 0.4111 0.2264 0.8285
Te ×4 at 0.2867 0.6914 0.1730
As ×4 at 0.0790 0.5145 0.7809
As ×4 at 0.7069 0.7929 0.4321
S ×4 at 0.7918 0.0725 0.9594
S ×4 at 0.5255 0.0388 0.8927
S ×4 at 0.1977 0.8292 0.9374
F ×4 at 0.9743 0.8725 0.7236
F ×4 at 0.1311 0.8435 0.2887
F ×4 at 0.6865 0.6180 0.8446
F ×4 at 0.3033 0.0181 0.3446
F ×4 at 0.0528 0.5269 0.8787
F ×4 at 0.7219 0.7050 0.5187
F ×4 at 0.8975 0.4974 0.3165
F ×4 at 0.0731 0.3323 0.0065
F ×4 at 0.5164 0.2449 0.6295
F ×4 at 0.1465 0.0462 0.7828
F ×4 at 0.6409 0.9030 0.4795
F ×4 at 0.7665 0.6839 0.3821
Volume 362.6 Å³ per formula unit, formation energy -765 kcal/mol

---

### Co3Se4Cl2O10
Space group C2/m (No. 12), 38 atoms in the conventional cell
Cell: a = 7.147 Å, b = 13.910 Å, c = 5.802 Å, β = 107.05 °
Co ×2 at 0.0000 0.0000 0.0000
Co ×4 at 0.0000 0.1279 0.5000
Se ×8 at 0.6490 0.1613 0.7767
Cl ×4 at 0.2142 0.0000 0.7466
O ×4 at 0.5000 0.1130 0.5000
O ×8 at 0.8584 0.1083 0.7661
O ×8 at 0.6872 0.2748 0.7161
Volume 275.8 Å³ per formula unit, formation energy -456 kcal/mol

---

### Be46Ir7
Space group P3m1 (No. 156), 53 atoms in the conventional cell
Cell: a = 4.168 Å, c = 32.636 Å
Be ×1 at 0.0000 0.0000 0.1243
Be ×1 at 0.0000 0.0000 0.4577
Be ×1 at 0.0000 0.0000 0.7930
Be ×1 at 0.0000 0.0000 0.2075
Be ×1 at 0.0000 0.0000 0.5409
Be ×1 at 0.0000 0.0000 0.8767
Be ×1 at 0.3333 0.6667 0.1134
Be ×1 at 0.3333 0.6667 0.4469
Be ×1 at 0.3333 0.6667 0.7823
Be ×1 at 0.3333 0.6667 0.2183
Be ×1 at 0.3333 0.6667 0.5518
Be ×1 at 0.3333 0.6667 0.8874
Be ×3 at 0.6702 0.8351 0.0607
Be ×3 at 0.6680 0.8340 0.3934
Be ×3 at 0.6731 0.8365 0.7305
Be ×3 at 0.6681 0.8340 0.2718
Be ×3 at 0.6730 0.8365 0.6035
Be ×3 at 0.6702 0.8351 0.9401
Be ×1 at 0.6667 0.3333 0.0326
Be ×1 at 0.6667 0.3333 0.3645
Be ×1 at 0.6667 0.3333 0.6986
Be ×1 at 0.6667 0.3333 0.3008
Be ×1 at 0.6667 0.3333 0.6353
Be ×1 at 0.6667 0.3333 0.9682
Be ×3 at 0.9916 0.4958 0.1661
Be ×3 at 0.9917 0.4958 0.4991
Be ×3 at 0.9920 0.4960 0.8348
Be ×1 at 0.3333 0.6667 0.3326
Ir ×1 at 0.6667 0.3333 0.1029
Ir ×1 at 0.6667 0.3333 0.4354
Ir ×1 at 0.6667 0.3333 0.7712
Ir ×1 at 0.6667 0.3333 0.2299
Ir ×1 at 0.6667 0.3333 0.5627
Ir ×1 at 0.6667 0.3333 0.8979
Ir ×1 at 0.0000 0.0000 0.6670
Volume 490.9 Å³ per formula unit, formation energy -232 kcal/mol

* * *

## Crystal structure (±5 kJ/mol per atom)

### CsNa2H4Cl3O2
Space group C2/c (No. 15), 48 atoms in the conventional cell
Cell: a = 16.915 Å, b = 5.755 Å, c = 10.541 Å, β = 127.19 °
Cs ×4 at 0.7500 0.7500 0.0000; neighbours 8 Cl at 3.39–3.78 Å, 4 O at 3.76–3.89 Å
Na ×4 at 0.0000 0.0000 0.0000; neighbours 2 O at 2.37 Å, 4 Cl at 2.77–2.83 Å
Na ×4 at 0.0000 0.3364 0.2500; neighbours 2 O at 2.33 Å, 4 Cl at 2.78–2.97 Å
H ×8 at 0.1749 0.2522 0.2605; neighbours 1 O at 0.97 Å
H ×8 at 0.1129 0.4367 0.1340; neighbours 1 O at 0.97 Å
Cl ×8 at 0.3408 0.2358 0.4273; neighbours 2 Na at 2.77–2.81 Å, 3 Cs at 3.49–3.78 Å
Cl ×4 at 0.0000 0.8203 0.2500; neighbours 4 Na at 2.78–2.97 Å, 2 Cs at 3.39 Å
O ×8 at 0.1063 0.2975 0.1796; neighbours 2 H at 0.97 Å, 2 Na at 2.33–2.37 Å, 2 Cs at 3.76–3.89 Å
Volume 204.3 Å³ per formula unit, formation energy -1916 kJ/mol